# Relaxed crystal structures (computed, ±1.2 kcal/mol per atom)

CaCuGe2O6
Space group P2_1/c (No. 14), 40 atoms in the conventional cell
Cell: a = 10.079 Å, b = 9.163 Å, c = 5.180 Å, β = 104.18 °
Ca ×4; neighbours 8 O at 2.33–2.98 Å
Cu ×4; neighbours 6 O at 1.93–2.46 Å
Ge ×4; neighbours 4 O at 1.70–1.79 Å
Ge ×4; neighbours 5 O at 1.76–2.03 Å
O ×4; neighbours 2 Ge at 1.77–1.89 Å, 2 Ca at 2.46–2.61 Å
O ×4; neighbours 2 Ge at 1.78 Å, 1 Ca at 2.45 Å
O ×4; neighbours 2 Ge at 1.78–2.03 Å, 1 Cu at 2.46 Å, 2 Ca at 2.50–2.98 Å
O ×4; neighbours 1 Ge at 1.70 Å, 1 Cu at 1.96 Å, 1 Ca at 2.33 Å
O ×4; neighbours 1 Ge at 1.73 Å, 2 Cu at 1.93–2.28 Å, 1 Ca at 2.42 Å
O ×4; neighbours 1 Ge at 1.76 Å, 2 Cu at 1.94–2.08 Å, 1 Ca at 2.44 Å
Volume 115.9 Å³ per formula unit, formation energy -485 kcal/mol

Ca2Cu2H4Si3O12
Space group P2_1/m (No. 11), 46 atoms in the conventional cell
Cell: a = 5.204 Å, b = 13.693 Å, c = 7.424 Å, β = 94.13 °
Ca ×4; neighbours 7 O at 2.28–2.80 Å
Cu ×2; neighbours 4 O at 1.91–1.94 Å
Cu ×2; neighbours 5 O at 1.94–2.24 Å
Si ×4; neighbours 4 O at 1.58–1.68 Å
Si ×2; neighbours 4 O at 1.59–1.64 Å
H ×4; neighbours 1 O at 0.99 Å
H ×4; neighbours 1 O at 0.98 Å
O ×2; neighbours 1 Si at 1.59 Å, 2 Ca at 2.34 Å
O ×4; neighbours 2 Si at 1.64 Å, 1 Ca at 2.43 Å
O ×4; neighbours 1 Si at 1.61 Å, 2 Cu at 1.91–1.96 Å
O ×2; neighbours 1 Si at 1.62 Å, 1 Cu at 2.24 Å, 2 Ca at 2.43 Å
O ×4; neighbours 1 H at 0.99 Å, 1 Si at 1.68 Å, 2 Ca at 2.50–2.80 Å
O ×4; neighbours 1 Si at 1.58 Å, 1 Ca at 2.28 Å
O ×4; neighbours 1 H at 0.98 Å, 2 Cu at 1.94 Å, 1 Ca at 2.36 Å
Volume 263.8 Å³ per formula unit, formation energy -1210 kcal/mol

Ca2Cu2H4Si3O12
Space group P2_1/m (No. 11), 46 atoms in the conventional cell
Cell: a = 5.219 Å, b = 13.670 Å, c = 7.439 Å, β = 93.84 °
Ca ×4; neighbours 7 O at 2.31–2.58 Å
Cu ×2; neighbours 5 O at 1.94–2.27 Å
Cu ×2; neighbours 5 O at 1.92–2.47 Å
Si ×4; neighbours 4 O at 1.59–1.67 Å
Si ×2; neighbours 4 O at 1.59–1.64 Å
H ×4; neighbours 1 O at 0.98 Å
H ×4; neighbours 1 O at 0.96 Å
O ×2; neighbours 1 Si at 1.61 Å, 2 Cu at 2.27–2.47 Å, 2 Ca at 2.52 Å
O ×4; neighbours 2 Si at 1.64 Å, 1 Ca at 2.45 Å
O ×4; neighbours 1 Si at 1.61 Å, 2 Cu at 1.92–1.96 Å
O ×2; neighbours 1 Si at 1.59 Å, 2 Ca at 2.31 Å
O ×4; neighbours 1 H at 0.98 Å, 1 Si at 1.67 Å, 1 Ca at 2.47 Å
O ×4; neighbours 1 Si at 1.59 Å, 2 Ca at 2.32–2.58 Å
O ×4; neighbours 1 H at 0.96 Å, 2 Cu at 1.94 Å, 1 Ca at 2.39 Å
Volume 264.8 Å³ per formula unit, formation energy -1211 kcal/mol